## Relaxed crystal structures (computed, from a machine-learned potential, ±0.05 eV/atom)

### Nb6Ni16Ge7
Space group Fm-3m (No. 225), 116 atoms in the conventional cell
Cell: a = 11.373 Å
Nb ×24 at 0.2988 0.5000 0.5000; neighbours 8 Ni at 2.73–2.80 Å, 5 Ge at 2.90–3.40 Å, 4 Nb at 3.24 Å
Ni ×32 at 0.8829 0.3829 0.6171; neighbours 4 Ge at 2.31–2.52 Å, 6 Ni at 2.58–2.66 Å, 3 Nb at 2.80 Å
Ni ×32 at 0.3322 0.1678 0.8322; neighbours 3 Ge at 2.32 Å, 6 Ni at 2.58–2.64 Å, 3 Nb at 2.73 Å
Ge ×24 at 0.2500 0.5000 0.7500; neighbours 8 Ni at 2.32–2.52 Å, 4 Nb at 2.90 Å
Ge ×4 at 0.5000 0.5000 0.0000; neighbours 8 Ni at 2.31 Å, 6 Nb at 3.40 Å
Volume 367.8 Å³ per formula unit, formation energy -0.439 eV/atom

---

### XeF6
Space group P2_1/c (No. 14), 112 atoms in the conventional cell
Cell: a = 14.434 Å, b = 8.356 Å, c = 14.617 Å, β = 111.44 °
Xe ×4 at 0.4080 0.1351 0.7904; neighbours 7 F at 1.83–2.44 Å
Xe ×4 at 0.2883 0.0206 0.4043; neighbours 6 F at 1.84–2.22 Å
Xe ×4 at 0.8927 0.9163 0.2998; neighbours 6 F at 1.84–2.20 Å
Xe ×4 at 0.1908 0.0078 0.1047; neighbours 6 F at 1.84–2.22 Å
F ×4 at 0.3925 0.9517 0.7139; neighbours 1 Xe at 1.86 Å
F ×4 at 0.6047 0.3827 0.0860; neighbours 1 Xe at 1.89 Å
F ×4 at 0.7441 0.1887 0.8659; neighbours 1 Xe at 1.86 Å
F ×4 at 0.6849 0.9565 0.7524; neighbours 1 Xe at 2.22 Å
F ×4 at 0.6250 0.6106 0.9797; neighbours 1 Xe at 1.86 Å
F ×4 at 0.7114 0.9260 0.9422; neighbours 1 Xe at 1.86 Å
F ×4 at 0.0199 0.6606 0.8711; neighbours 1 Xe at 1.86 Å
F ×4 at 0.0326 0.9071 0.7028; neighbours 1 Xe at 1.84 Å
F ×4 at 0.9179 0.8768 0.1856; neighbours 1 Xe at 1.86 Å
F ×4 at 0.2082 0.5617 0.2751; neighbours 1 Xe at 1.90 Å
F ×4 at 0.8941 0.8303 0.9738; neighbours 1 Xe at 1.90 Å
F ×4 at 0.5786 0.0092 0.1064; neighbours 1 Xe at 1.88 Å
F ×4 at 0.5584 0.7441 0.8041; neighbours 1 Xe at 1.86 Å
F ×4 at 0.4618 0.9253 0.1762; neighbours 1 Xe at 1.83 Å
F ×4 at 0.7214 0.1263 0.5063; neighbours 1 Xe at 1.84 Å
F ×4 at 0.8541 0.4131 0.5171; neighbours 1 Xe at 1.84 Å
F ×4 at 0.7091 0.7767 0.1342; neighbours 2 Xe at 2.22–2.44 Å
F ×4 at 0.1825 0.1052 0.4325; neighbours 1 Xe at 1.86 Å
F ×4 at 0.1259 0.3453 0.7152; neighbours 1 Xe at 2.20 Å
F ×4 at 0.9190 0.3923 0.3897; neighbours 1 Xe at 1.88 Å
F ×4 at 0.4756 0.2026 0.3819; neighbours 1 Xe at 1.90 Å
F ×4 at 0.0984 0.9818 0.5817; neighbours 1 Xe at 1.89 Å
F ×4 at 0.1963 0.8731 0.3200; neighbours 1 Xe at 1.90 Å
F ×4 at 0.7418 0.8372 0.3297; neighbours 1 Xe at 2.24 Å
Volume 102.6 Å³ per formula unit, formation energy -0.496 eV/atom